## Relaxed crystal structures (calculated, machine-learned potential, ±0.03 eV/atom)

### Mg14CrNbO16
Space group Pmmm (No. 47), 32 atoms in the conventional cell
Cell: a = 4.238 Å, b = 8.431 Å, c = 8.533 Å
Mg ×1; neighbours 6 O at 2.03–2.12 Å
Mg ×1; neighbours 6 O at 2.02–2.12 Å
Mg ×2; neighbours 6 O at 2.09–2.17 Å
Mg ×2; neighbours 6 O at 2.11–2.16 Å
Mg ×2; neighbours 6 O at 2.07–2.15 Å
Mg ×2; neighbours 6 O at 2.10–2.13 Å
Mg ×4; neighbours 6 O at 2.08–2.14 Å
Nb ×1; neighbours 6 O at 2.12–2.24 Å
Cr ×1; neighbours 6 O at 2.10–2.24 Å
O ×2; neighbours 5 Mg at 2.02–2.14 Å, 1 Nb at 2.20 Å
O ×2; neighbours 1 Cr at 2.10 Å, 5 Mg at 2.12 Å
O ×4; neighbours 6 Mg at 2.10–2.13 Å
O ×1; neighbours 2 Nb at 2.12 Å, 4 Mg at 2.15–2.17 Å
O ×1; neighbours 6 Mg at 2.09–2.12 Å
O ×1; neighbours 6 Mg at 2.07–2.12 Å
O ×1; neighbours 4 Mg at 2.10–2.16 Å, 2 Cr at 2.12 Å
O ×2; neighbours 5 Mg at 2.03–2.14 Å, 1 Nb at 2.24 Å
O ×2; neighbours 5 Mg at 2.03–2.12 Å, 1 Cr at 2.24 Å
Volume 304.9 Å³ per formula unit, formation energy -2.862 eV/atom

### Mg6CrNbO8
Space group Amm2 (No. 38), 32 atoms in the conventional cell
Cell: a = 8.714 Å, b = 6.027 Å, c = 5.919 Å
Mg ×2; neighbours 6 O at 2.10 Å
Mg ×2; neighbours 6 O at 2.05–2.11 Å
Mg ×8; neighbours 6 O at 2.10–2.26 Å
Nb ×2; neighbours 6 O at 2.12–2.26 Å, 1 Cr at 2.57 Å
Cr ×2; neighbours 6 O at 2.07–2.32 Å, 1 Nb at 2.57 Å
O ×4; neighbours 5 Mg at 2.10–2.12 Å, 1 Nb at 2.26 Å
O ×4; neighbours 5 Mg at 2.05–2.13 Å, 1 Cr at 2.32 Å
O ×4; neighbours 2 Cr at 2.07–2.19 Å, 2 Nb at 2.12 Å, 2 Mg at 2.26 Å
O ×4; neighbours 6 Mg at 2.10 Å
Volume 155.4 Å³ per formula unit, formation energy -2.632 eV/atom

### MgCrNbO4
Space group Amm2 (No. 38), 14 atoms in the conventional cell
Cell: a = 2.940 Å, b = 6.490 Å, c = 8.676 Å
Mg ×2; neighbours 4 O at 1.94–2.05 Å
Nb ×2; neighbours 6 O at 1.99–2.19 Å
Cr ×2; neighbours 5 O at 2.05–2.08 Å
O ×4; neighbours 1 Nb at 1.99 Å, 1 Mg at 2.05 Å, 2 Cr at 2.05 Å
O ×2; neighbours 2 Mg at 1.94 Å, 2 Nb at 2.19 Å
O ×2; neighbours 2 Nb at 2.04 Å, 1 Cr at 2.08 Å
Volume 82.8 Å³ per formula unit, formation energy -2.338 eV/atom

## Relaxed crystal structure (±3 kJ/mol per atom)

Mg2Cr2O5
Space group Pbam (No. 55), 18 atoms in the conventional cell
Cell: a = 6.198 Å, b = 7.350 Å, c = 4.043 Å
Mg ×4 at 0.3770 0.8354 0.0000; neighbours 5 O at 1.99–2.09 Å
Cr ×4 at 0.2315 0.5966 0.5000; neighbours 6 O at 1.81–2.16 Å
O ×2 at 0.5000 0.5000 0.5000; neighbours 2 Cr at 1.81 Å
O ×4 at 0.1095 0.3455 0.5000; neighbours 3 Cr at 1.99–2.16 Å, 2 Mg at 2.02 Å
O ×4 at 0.3048 0.1126 0.0000; neighbours 3 Mg at 1.99–2.09 Å, 2 Cr at 2.04 Å
Volume 92.1 Å³ per formula unit, formation energy −2155 kJ/mol